## Average voltages against Mg, lowest structures at 0 K (calculated, from a machine-learned potential, ±0.13 V)

| composition without Mg | step | Mg per unit of it | voltage against Mg metal (V) |
| --- | --- | --- | --- |
| MnPO4 | MnPO4 to MgMn2P2O8 | 0 to 0.5 | 2.93 |
| MnP2O7 | MnP2O7 to MgMnP2O7 | 0 to 1 | 3.77 |

| composition without Mg | step | Mg per unit of it | voltage against Mg metal (V) |
| --- | --- | --- | --- |
| Na4Ni5O10 | Na4Ni5O10 to Na4MgNi5O10 | 0 to 1 | 2.67 |
| NdTiTaO6 | NdTiTaO6 to MgNd4Ti4Ta4O24 | 0 to 0.25 | 0.30 |
| NiLa4O8 | NiLa4O8 to MgNiLa4O8 | 0 to 1 | 2.90 |
| NiO2 | MgNi4O8 to MgNi2O4 | 0.25 to 0.5 | 3.12 |
| NiO2 | MgNi2O4 to MgNiO2 | 0.5 to 1 | 3.10 |

composition without Mg  step                  Mg per unit of it  voltage against Mg metal (V)
Ni6MnO8                 Ni6MnO8 to MgNi6MnO8  0 to 1             2.19

composition without Mg	step	Mg per unit of it	voltage against Mg metal (V)
Pb3V2O8	Pb3V2O8 to MgPb3V2O8	0 to 1	1.68
PrMnGeO5	PrMnGeO5 to MgPr2Mn2Ge2O10	0 to 0.5	1.36
RbCrUO6	RbCrUO6 to Rb4MgCr4U4O24	0 to 0.25	2.02

composition without Mg,step,Mg per unit of it,voltage against Mg metal (V)
Rb2CuV2P2O12,Rb2CuV2P2O12 to Rb4MgCu2V4P4O24,0 to 0.5,1.79
SbO2,SbO2 to MgSb2O4,0 to 0.5,2.22
SnP2O7,SnP2O7 to MgSnP2O7,0 to 1,1.98
Sr2CoO4,Sr2CoO4 to Sr2MgCoO4,0 to 1,2.28
TiHPO5,TiHPO5 to MgTi2H2P2O10,0 to 0.5,1.58
TiO2,TiO2 to MgTi5O10,0 to 0.2,1.23
TiO2,MgTi5O10 to MgTi2O4,0.2 to 0.5,0.94

## Average voltages against Mg, lowest structures at 0 K (±0.14 V)

composition without Mg  step                       Mg per unit of it  voltage against Mg metal (V)
TiSi2O6                 TiSi2O6 to MgTi2Si4O12     0 to 0.5           1.31
Ti2P3O12                MgTi4P6O24 to Mg3Ti4P6O24  0.5 to 1.5         2.03
TlMnO3                  TlMnO3 to Tl2MgMn2O6       0 to 0.5           2.38